Lowest-energy products of mixtures of solids, 0 K (calculated, machine-learned potential)

WCl6 + SnCl4: no products of lower energy found
EuTe + Ir: no products of lower energy found
YbBr3 + FeBr3: no products of lower energy found
3 MgBr2 + 2 Y = 3 Mg + 2 YBr3   -1.37 ± 0.2 eV


WCl6 + SbCl5: no products of lower energy found

2 CoF3 + Pb → 2 CoF2 + PbF2
Formation energies (kJ/mol): CoF3 -787.5; Pb 0.0; CoF2 -673.1; PbF2 -672.0.
ΔE = 2×(-673.1) + 1×(-672.0) − 2×(-787.5) − 1×(0.0) ≈ -443 ± 17 kJ/mol


3 WCl6 + 6 SnCl2 -> 4 SnCl4 + Sn2W3Cl14   -235 ± 30 kJ/mol
3 ReF7 + 7 Dy -> 3 Re + 7 DyF3   -7435 ± 60 kJ/mol
ScF3 + TcF4: no products of lower energy found
4 MoO2 + 2 Sn -> SnO2 + SnMo4O6   -36 ± 30 kJ/mol
Rh2S3 + 6 Li -> 2 Rh + 3 Li2S   -1060 ± 40 kJ/mol
SiBr4 + 2 Sn -> Si + 2 SnBr2   -33 ± 13 kJ/mol


WCl4 + PrCl3: no products of lower energy found
Tb2S3 + W: no products of lower energy found


Polymorphs of MgWCl4O (±1.1 kcal/mol)

a) C2/m, 139.8 Å³ per formula unit, relative energy 0.0 kcal/mol
   Mg: 6 Cl at 2.39–2.56 Å
   W: 2 O at 1.89 Å, 4 Cl at 2.41–2.48 Å
   Cl: 1 Mg at 2.39 Å, 1 W at 2.41 Å
   Cl: 1 W at 2.48 Å, 2 Mg at 2.56 Å
   O: 2 W at 1.89 Å
b) Cm, 149.0 Å³ per formula unit, relative energy 2.6 kcal/mol
   Mg: 1 O at 2.23 Å, 5 Cl at 2.37–2.55 Å
   W: 2 O at 1.92 Å, 4 Cl at 2.30–2.52 Å
   Cl: 1 Mg at 2.37 Å, 1 W at 2.40 Å
   Cl: 1 W at 2.50 Å, 2 Mg at 2.54 Å
   Cl: 1 W at 2.30 Å
   Cl: 1 W at 2.52 Å, 2 Mg at 2.55 Å
   O: 2 W at 1.92 Å, 1 Mg at 2.23 Å


Reaction energies between solids at 0 K

2 WCl4 + FeCl2 ⟶ FeW2Cl10   0 ± 2 kcal/mol
3 BaO + 2 Lu2O3 ⟶ Ba3Lu4O9   -11 ± 6 kcal/mol


Lowest-energy products of mixtures of solids, 0 K

WCl4 + 2 Cd -> W + 2 CdCl2   -322 ± 13 kJ/mol
Sb2O5 + ReO2 -> ReO3 + 2 SbO2   -66 ± 16 kJ/mol
CuS + Ac2S3: no products of lower energy found
SnI4 + AlI3: no products of lower energy found


WCl4 + YbCl3: no products of lower energy found

FeCl2 + YCl3: no products of lower energy found

9 PtTe2 + 36 Tl -> 5 PtTl2 + 12 Tl2Te + 2 Pt2TlTe3
Formation energies (kJ/mol): PtTe2 -114; Tl 0; PtTl2 -36; Tl2Te -73; Pt2TlTe3 -231.
ΔE = 5×(-36) + 12×(-73) + 2×(-231) − 9×(-114) − 36×(0) = -492 ± 150 kJ/mol


Polymorphs of Cu4WS4Cl4 (±8 kJ/mol)

1) P1, 267.6 Å³ per formula unit, relative energy 125.8 kJ/mol
   Cu: 1 to 4 Cl at 2.21–2.71 Å, 0 to 2 S at 2.17–2.35 Å, 0 to 1 W at 2.71 Å
   W: 7 S at 2.30–3.32 Å, 0 to 1 Cu at 2.71 Å, 1 W at 2.77 Å
   S: 1 to 2 W at 2.30–3.32 Å, 0 to 1 S at 2.05–2.12 Å, 0 to 2 Cu at 2.17–2.35 Å
   Cl: 2 to 3 Cu at 2.21–2.71 Å

2) P1, 255.6 Å³ per formula unit, relative energy 0.0 kJ/mol
   Cu: 0 to 2 S at 2.24–2.39 Å, 2 to 4 Cl at 2.21–2.60 Å
   W: 8 S at 2.42–2.52 Å, 1 W at 2.71 Å
   S: 0 to 1 S at 2.03 Å, 2 W at 2.42–2.52 Å, 0 to 2 Cu at 2.24–2.39 Å
   Cl: 3 Cu at 2.21–2.60 Å


Lowest-energy products of mixtures of solids, 0 K

3 WCl4 + 4 Sc -> 3 W + 4 ScCl3   -2403 ± 40 kJ/mol
WSe2 + Sm2Se3: no products of lower energy found
3 H2O + 2 Al -> 3 H2 + Al2O3   -716 ± 60 kJ/mol
ReSe2 + Ga2Se3: no products of lower energy found